# Crystal structures (calculated, from a machine-learned potential, ±0.9 kcal/mol per atom)

Tl2Ba2Ca3W4O12
Space group C2/m (No. 12), 46 atoms in the conventional cell
Cell: a = 41.942 Å, b = 4.024 Å, c = 3.971 Å, β = 90.50 °
Ba ×4 at 0.3267 0.5000 0.4773
Ca ×4 at 0.4225 0.5000 0.4915
Ca ×2 at 0.0000 0.0000 0.5000
Tl ×4 at 0.2679 0.0000 0.7370
W ×4 at 0.4587 0.0000 0.9954
W ×4 at 0.1096 0.5000 0.0118
O ×4 at 0.1083 0.5000 0.5112
O ×4 at 0.4617 0.0000 0.4958
O ×4 at 0.2841 0.5000 0.0335
O ×4 at 0.0382 0.0000 0.0044
O ×4 at 0.3915 0.5000 0.9887
O ×4 at 0.1544 0.5000 0.0136
Volume 335.1 Å³ per formula unit, formation energy -1083 kcal/mol

Tl2Ba2Ca2W3O10
Space group C2/m (No. 12), 38 atoms in the conventional cell
Cell: a = 35.743 Å, b = 4.026 Å, c = 3.960 Å, β = 90.41 °
Ba ×4 at 0.8398 0.5000 0.9825
Ca ×4 at 0.5459 0.0000 0.0042
Tl ×4 at 0.7710 0.0000 0.2375
W ×4 at 0.5857 0.5000 0.5067
W ×2 at 0.5000 0.5000 0.5000
O ×4 at 0.5829 0.5000 0.0059
O ×4 at 0.6380 0.5000 0.5070
O ×4 at 0.5833 0.0000 0.5064
O ×4 at 0.7099 0.0000 0.4636
O ×2 at 0.5000 0.0000 0.5000
O ×2 at 0.5000 0.5000 0.0000
Volume 284.9 Å³ per formula unit, formation energy -894 kcal/mol

BaCa2Tm10O18
Space group Pm (No. 6), 62 atoms in the conventional cell
Cell: a = 17.476 Å, b = 3.327 Å, c = 17.484 Å, β = 119.97 °
Ba: neighbours 9 O at 2.67–2.94 Å
Ca: neighbours 7 to 8 O at 2.38–3.07 Å
Tm: neighbours 6 to 8 O at 2.11–3.00 Å
O: neighbours 3 to 5 Tm at 2.11–3.00 Å, 0 to 2 Ca at 2.38–3.07 Å, 0 to 2 Ba at 2.67–2.94 Å
Volume 440.3 Å³ per formula unit, formation energy -2682 kcal/mol

Ba2CaUO6
Space group P2_1/c (No. 14), 20 atoms in the conventional cell
Cell: a = 6.140 Å, b = 6.101 Å, c = 10.571 Å, β = 125.40 °
Ba ×4 at 0.7549 0.0194 0.7495
Ca ×2 at 0.5000 0.0000 0.0000
U ×2 at 0.0000 0.0000 0.5000
O ×4 at 0.7774 0.7877 0.5366
O ×4 at 0.3065 0.5130 0.2352
O ×4 at 0.8289 0.2614 0.5397
Volume 161.4 Å³ per formula unit, formation energy -797 kcal/mol